## Crystal structures (computed, machine-learned potential, ±0.05 eV/atom)

Mg6AlB
Space group Pm (No. 6), 16 atoms in the conventional cell
Cell: a = 8.113 Å, b = 4.024 Å, c = 10.105 Å, β = 104.43 °
Mg ×1 at 0.3963 0.5000 0.8992
Mg ×1 at 0.7363 0.5000 0.7841
Mg ×1 at 0.0938 0.5000 0.6500
Mg ×1 at 0.8244 0.0000 0.5735
Mg ×1 at 0.3961 0.0000 0.6377
Mg ×1 at 0.0735 0.0000 0.9073
Mg ×1 at 0.8496 0.5000 0.3517
Mg ×1 at 0.2287 0.5000 0.4226
Mg ×1 at 0.2692 0.5000 0.1219
Mg ×1 at 0.0511 0.0000 0.2351
Mg ×1 at 0.6567 0.0000 0.0450
Mg ×1 at 0.4992 0.0000 0.2897
Al ×1 at 0.5787 0.5000 0.4970
Al ×1 at 0.9004 0.5000 0.0595
B ×1 at 0.3667 0.0000 0.0417
B ×1 at 0.0794 0.0000 0.4839
Volume 159.7 Å³ per formula unit, formation energy 0.178 eV/atom

MgAl2B28
Space group P1 (No. 1), 62 atoms in the conventional cell
Cell: a = 7.141 Å, b = 7.142 Å, c = 10.911 Å, α = 101.38 °, β = 102.46 °, γ = 111.47 °
Mg: neighbours 11 to 12 B at 2.32–2.81 Å
Al: neighbours 8 to 12 B at 2.02–2.52 Å
B: neighbours 3 to 6 B at 1.71–1.99 Å, 0 to 1 Mg at 2.32–2.81 Å, 0 to 2 Al at 2.02–2.52 Å
Volume 240.9 Å³ per formula unit, formation energy -0.099 eV/atom


## Crystal structures (±0.05 eV per atom)

### MgAlBO4
Space group Pnma (No. 62), 28 atoms in the conventional cell
Cell: a = 9.821 Å, b = 5.651 Å, c = 4.311 Å
Mg ×4 at 0.7245 0.7500 0.4857; neighbours 6 O at 2.02–2.18 Å
Al ×4 at 0.0000 0.5000 0.5000; neighbours 6 O at 1.85–1.97 Å
B ×4 at 0.0869 0.2500 0.0910; neighbours 4 O at 1.44–1.57 Å
O ×8 at 0.8509 0.5384 0.7650; neighbours 1 B at 1.48 Å, 1 Al at 1.87 Å, 2 Mg at 2.03–2.10 Å
O ×4 at 0.4192 0.7500 0.2581; neighbours 1 B at 1.44 Å, 2 Al at 1.97 Å, 1 Mg at 2.18 Å
O ×4 at 0.0558 0.7500 0.7453; neighbours 1 B at 1.57 Å, 2 Al at 1.85 Å, 1 Mg at 2.02 Å
Volume 59.8 Å³ per formula unit, formation energy -22.34 eV per formula unit

---

### MgAl3BSiO9
Space group Pnma (No. 62), 60 atoms in the conventional cell
Cell: a = 10.921 Å, b = 5.744 Å, c = 10.300 Å
Mg ×4 at 0.7814 0.7500 0.9078; neighbours 5 O at 1.94–2.16 Å
Al ×4 at 0.5000 0.5000 0.5000; neighbours 6 O at 1.87–1.90 Å
Al ×4 at 0.5000 0.5000 0.0000; neighbours 6 O at 1.87–1.96 Å
Al ×4 at 0.5524 0.7500 0.7739; neighbours 5 O at 1.80–1.92 Å
Si ×4 at 0.7369 0.7500 0.5662; neighbours 4 O at 1.61–1.66 Å
B ×4 at 0.5008 0.7500 0.2490; neighbours 3 O at 1.34–1.37 Å
O ×4 at 0.7124 0.7500 0.7248; neighbours 1 Si at 1.66 Å, 1 Al at 1.82 Å, 1 Mg at 2.03 Å
O ×8 at 0.5017 0.5449 0.1807; neighbours 1 B at 1.37 Å, 2 Al at 1.85–1.88 Å
O ×4 at 0.6006 0.7500 0.9531; neighbours 3 Al at 1.87–1.92 Å, 1 Mg at 2.03 Å
O ×4 at 0.9776 0.7500 0.8814; neighbours 3 Al at 1.80–1.90 Å, 1 Mg at 2.16 Å
O ×4 at 0.9967 0.7500 0.1209; neighbours 1 B at 1.34 Å, 2 Al at 1.90 Å
O ×8 at 0.6710 0.5223 0.5074; neighbours 1 Si at 1.61 Å, 1 Al at 1.87 Å, 1 Mg at 1.94 Å
O ×4 at 0.8806 0.7500 0.5255; neighbours 1 Si at 1.62 Å, 2 Al at 1.96 Å
Volume 161.5 Å³ per formula unit, formation energy -49.50 eV per formula unit

---

### Mn2AlB2
Space group Cmmm (No. 65), 10 atoms in the conventional cell
Cell: a = 2.890 Å, b = 11.033 Å, c = 2.861 Å
Mn ×4 at 0.0000 0.3554 0.0000; neighbours 6 B at 2.15–2.18 Å, 4 Al at 2.58 Å, 7 Mn at 2.74–3.19 Å
Al ×2 at 0.5000 0.5000 0.5000; neighbours 2 B at 2.28 Å, 8 Mn at 2.58 Å, 4 Al at 2.86–2.89 Å
B ×4 at 0.5000 0.2934 0.5000; neighbours 2 B at 1.73 Å, 6 Mn at 2.15–2.18 Å, 1 Al at 2.28 Å
Volume 45.6 Å³ per formula unit, formation energy -2.03 eV per formula unit

---

### Pb2MnAlB2O8
Space group P2_1/c (No. 14), 28 atoms in the conventional cell
Cell: a = 5.883 Å, b = 6.924 Å, c = 9.875 Å, β = 124.36 °
Mn ×2 at 0.0000 0.5000 0.5000; neighbours 6 O at 1.87–2.22 Å
Al ×2 at 0.5000 0.5000 0.5000; neighbours 6 O at 1.85–1.95 Å
B ×4 at 0.5002 0.7805 0.7368; neighbours 3 O at 1.36–1.39 Å
Pb ×4 at 0.9046 0.5639 0.1408; neighbours 4 O at 2.32–2.35 Å
O ×4 at 0.3708 0.6819 0.5924; neighbours 1 B at 1.36 Å, 1 Al at 1.94 Å, 1 Mn at 2.22 Å
O ×4 at 0.8535 0.8995 0.1114; neighbours 1 Al at 1.85 Å, 1 Mn at 1.87 Å, 2 Pb at 2.32–2.34 Å
O ×4 at 0.7749 0.8313 0.8122; neighbours 1 B at 1.39 Å, 1 Mn at 1.95 Å, 1 Pb at 2.33 Å
O ×4 at 0.6342 0.1655 0.1910; neighbours 1 B at 1.38 Å, 1 Al at 1.95 Å, 1 Pb at 2.35 Å
Volume 166.1 Å³ per formula unit, formation energy -32.72 eV per formula unit

---

### YMn2AlB2O8
Space group Pc (No. 7), 28 atoms in the conventional cell
Cell: a = 3.313 Å, b = 9.752 Å, c = 9.828 Å, β = 109.60 °
Y ×2 at 0.1827 0.1422 0.9121; neighbours 7 O at 2.16–2.38 Å
Mn ×2 at 0.5950 0.1693 0.3143; neighbours 6 O at 2.09–2.27 Å
Mn ×2 at 0.4300 0.3520 0.6737; neighbours 6 O at 2.16–2.48 Å
Al ×2 at 0.8797 0.3692 0.0754; neighbours 5 O at 1.83–1.96 Å
B ×2 at 0.8977 0.0634 0.6266; neighbours 3 O at 1.37 Å
B ×2 at 0.0594 0.4185 0.3723; neighbours 3 O at 1.36–1.39 Å
O ×2 at 0.7593 0.0139 0.4879; neighbours 1 B at 1.37 Å, 1 Mn at 2.21 Å, 2 Y at 2.35 Å
O ×2 at 0.0557 0.4809 0.4977; neighbours 1 B at 1.38 Å, 1 Al at 1.83 Å, 1 Mn at 2.16 Å
O ×2 at 0.4046 0.2790 0.1163; neighbours 2 Al at 1.87–1.96 Å, 1 Mn at 2.12 Å, 1 Y at 2.31 Å
O ×2 at 0.6638 0.2848 0.8956; neighbours 1 Al at 1.86 Å, 1 Mn at 2.16 Å, 2 Y at 2.16 Å
O ×2 at 0.0229 0.9721 0.7397; neighbours 1 B at 1.38 Å, 2 Mn at 2.26 Å, 1 Y at 2.30 Å
O ×2 at 0.9526 0.4839 0.2387; neighbours 1 B at 1.39 Å, 1 Al at 1.90 Å, 2 Mn at 2.29–2.48 Å
O ×2 at 0.9222 0.2005 0.6631; neighbours 1 B at 1.38 Å, 2 Mn at 2.22 Å, 1 Y at 2.38 Å
O ×2 at 0.1744 0.2838 0.3865; neighbours 1 B at 1.36 Å, 2 Mn at 2.09–2.13 Å
Volume 149.6 Å³ per formula unit, formation energy -40.78 eV per formula unit

---

### AlB3N4
Space group P-43m (No. 215), 8 atoms in the conventional cell
Cell: a = 3.813 Å
Al ×1 at 0.5000 0.5000 0.5000; neighbours 4 N at 1.77 Å
B ×3 at 0.0000 0.0000 0.5000; neighbours 4 N at 1.62 Å
N ×4 at 0.2320 0.2320 0.7680; neighbours 3 B at 1.62 Å, 1 Al at 1.77 Å
Volume 55.4 Å³ per formula unit, formation energy -8.72 eV per formula unit
Same arrangement of atoms: Cr3CdTe4, ZnCd3Se4, MgZn3S4, Zn3CrS4